## Crystal structures (calculated, from a machine-learned potential, ±5 kJ/mol per atom)

Li2CrP5O15
Space group Pc (No. 7), 46 atoms in the conventional cell
Cell: a = 5.103 Å, b = 11.231 Å, c = 12.540 Å, β = 110.68 °
Li ×2; neighbours 3 O at 1.84–1.92 Å
Li ×2; neighbours 3 O at 1.84–1.92 Å
Cr ×2; neighbours 6 O at 1.96 Å
P ×2; neighbours 4 O at 1.47–1.60 Å
P ×2; neighbours 4 O at 1.49–1.59 Å
P ×2; neighbours 4 O at 1.49–1.59 Å
P ×2; neighbours 4 O at 1.47–1.60 Å
P ×2; neighbours 4 O at 1.48–1.58 Å
O ×2; neighbours 1 P at 1.49 Å, 2 Li at 1.90–1.92 Å
O ×2; neighbours 1 P at 1.49 Å, 1 Cr at 1.97 Å
O ×2; neighbours 1 P at 1.49 Å, 1 Cr at 1.97 Å
O ×2; neighbours 2 P at 1.58 Å
O ×2; neighbours 2 P at 1.58–1.60 Å
O ×2; neighbours 1 P at 1.47 Å, 1 Li at 1.84 Å
O ×2; neighbours 1 P at 1.48 Å, 1 Cr at 1.96 Å
O ×2; neighbours 2 P at 1.60 Å
O ×2; neighbours 1 P at 1.48 Å, 2 Li at 1.90–1.92 Å
O ×2; neighbours 1 P at 1.48 Å, 1 Cr at 1.96 Å
O ×2; neighbours 1 P at 1.47 Å, 1 Li at 1.84 Å
O ×2; neighbours 1 P at 1.49 Å, 1 Cr at 1.97 Å
O ×2; neighbours 2 P at 1.58 Å
O ×2; neighbours 2 P at 1.58–1.60 Å
O ×2; neighbours 1 P at 1.49 Å, 1 Cr at 1.97 Å
Volume 336.2 Å³ per formula unit, formation energy -5494 kJ/mol

---

GaN
Space group P1 (No. 1), 100 atoms in the conventional cell
Cell: a = 11.157 Å, b = 11.377 Å, c = 11.796 Å, α = 84.58 °, β = 89.61 °, γ = 87.43 °
Ga: neighbours 0 to 4 N at 1.83–2.26 Å, 0 to 3 Ga at 2.39–2.47 Å
N: neighbours 0 to 1 N at 1.10–1.51 Å, 0 to 4 Ga at 1.83–2.26 Å
Volume 29.8 Å³ per formula unit, formation energy 27 kJ/mol

---

Ca2AuPb
Space group P4/mmm (No. 123), 4 atoms in the conventional cell
Cell: a = 5.381 Å, c = 3.601 Å
Ca ×2; neighbours 4 Au at 3.24 Å, 4 Pb at 3.24 Å, 6 Ca at 3.60–3.80 Å
Pb ×1; neighbours 8 Ca at 3.24 Å, 2 Pb at 3.60 Å
Au ×1; neighbours 8 Ca at 3.24 Å
Volume 104.2 Å³ per formula unit, formation energy -239 kJ/mol
Same arrangement of atoms: Y2IrAu

* * *

## Crystal structures (±0.05 eV/atom)

### CaB2C2
Space group I4/mcm (No. 140), 20 atoms in the conventional cell
Cell: a = 5.344 Å, c = 7.340 Å
Ca ×4 at 0.5000 0.5000 0.2500
B ×8 at 0.8607 0.3607 0.0000
C ×8 at 0.8408 0.6592 0.0000
Volume 52.4 Å³ per formula unit, formation energy -0.411 eV/atom

---

### IrF6
Space group Pnma (No. 62), 28 atoms in the conventional cell
Cell: a = 9.270 Å, b = 8.440 Å, c = 4.897 Å
Ir ×4 at 0.3717 0.2500 0.0898
F ×8 at 0.0159 0.5963 0.7480
F ×8 at 0.2409 0.9035 0.4326
F ×4 at 0.9897 0.2500 0.7109
F ×4 at 0.7543 0.2500 0.1082
Volume 95.8 Å³ per formula unit, formation energy -1.307 eV/atom

---

### Zr6Ni23
Space group Fm-3m (No. 225), 116 atoms in the conventional cell
Cell: a = 11.413 Å
Zr ×24 at 0.0000 0.5000 0.7134
Ni ×4 at 0.5000 0.5000 0.5000
Ni ×24 at 0.2500 0.7500 0.0000
Ni ×32 at 0.1206 0.6206 0.8794
Ni ×32 at 0.3290 0.8290 0.6710
Volume 371.6 Å³ per formula unit, formation energy -0.367 eV/atom

---

### Mg2SmLu
Space group Fm-3m (No. 225), 16 atoms in the conventional cell
Cell: a = 7.531 Å
Sm ×4 at 0.0000 0.0000 0.0000
Lu ×4 at 0.5000 0.5000 0.5000
Mg ×8 at 0.7500 0.7500 0.2500
Volume 106.8 Å³ per formula unit, formation energy -0.090 eV/atom

---

### Co2O3F
Space group Amm2 (No. 38), 60 atoms in the conventional cell
Cell: a = 14.509 Å, b = 5.985 Å, c = 6.253 Å
Co ×4 at 0.1991 0.0000 0.0000
Co ×4 at 0.3997 0.0000 0.9970
Co ×2 at 0.0000 0.0000 0.9920
Co ×4 at 0.2993 0.0000 0.4751
Co ×2 at 0.5000 0.0000 0.5199
Co ×4 at 0.0988 0.0000 0.5223
O ×2 at 0.5000 0.0000 0.8093
O ×4 at 0.9015 0.0000 0.8114
O ×8 at 0.1985 0.8046 0.4956
O ×8 at 0.3996 0.8045 0.4974
O ×4 at 0.0000 0.8038 0.5142
O ×4 at 0.2994 0.0000 0.1854
F ×4 at 0.2989 0.0000 0.7771
F ×2 at 0.5000 0.0000 0.2175
F ×4 at 0.0942 0.0000 0.2121
Volume 54.3 Å³ per formula unit, formation energy -1.231 eV/atom

---

### TlCeW2O8
Space group C2/m (No. 12), 48 atoms in the conventional cell
Cell: a = 11.292 Å, b = 10.860 Å, c = 7.638 Å, β = 132.56 °
Ce ×4 at 0.0000 0.2278 0.5000
Tl ×4 at 0.5000 0.2784 0.0000
W ×4 at 0.3082 0.0000 0.0292
W ×4 at 0.3010 0.0000 0.5314
O ×8 at 0.5002 0.1121 0.2870
O ×4 at 0.2341 0.5000 0.7369
O ×8 at 0.1789 0.8705 0.4729
O ×4 at 0.1419 0.5000 0.1457
O ×8 at 0.1754 0.8690 0.8848
Volume 172.5 Å³ per formula unit, formation energy -2.438 eV/atom